## Relaxed crystal structures (calculated, ±6 kJ/mol per atom)

### BaSr7V8Si16O56
Space group Pm (No. 6), 88 atoms in the conventional cell
Cell: a = 7.781 Å, b = 14.051 Å, c = 10.606 Å, β = 109.93 °
Ba ×1 at 0.5900 0.5000 0.6479; neighbours 11 O at 2.73–2.99 Å
Sr ×2 at 0.4141 0.7504 0.8535; neighbours 11 O at 2.66–3.02 Å
Sr ×1 at 0.5862 0.0000 0.6466; neighbours 11 O at 2.64–3.02 Å
Sr ×2 at 0.4126 0.7504 0.3531; neighbours 11 O at 2.66–3.01 Å
Sr ×1 at 0.5871 0.0000 0.1467; neighbours 11 O at 2.68–3.01 Å
Sr ×1 at 0.5869 0.5000 0.1463; neighbours 11 O at 2.64–2.99 Å
V ×1 at 0.2181 0.0000 0.8047; neighbours 5 O at 1.60–1.98 Å
V ×1 at 0.2177 0.5000 0.8051; neighbours 5 O at 1.60–1.98 Å
V ×2 at 0.7823 0.7526 0.6955; neighbours 5 O at 1.60–1.99 Å
V ×1 at 0.2184 0.0000 0.3044; neighbours 5 O at 1.61–1.98 Å
V ×1 at 0.2156 0.5000 0.3033; neighbours 5 O at 1.61–1.98 Å
V ×2 at 0.7815 0.7493 0.1954; neighbours 5 O at 1.61–1.98 Å
Si ×2 at 0.7844 0.8871 0.9469; neighbours 4 O at 1.59–1.64 Å
Si ×2 at 0.7860 0.3863 0.9476; neighbours 4 O at 1.59–1.65 Å
Si ×2 at 0.2136 0.6381 0.5533; neighbours 4 O at 1.59–1.64 Å
Si ×2 at 0.2164 0.8634 0.5540; neighbours 4 O at 1.59–1.64 Å
Si ×2 at 0.7818 0.6138 0.4442; neighbours 4 O at 1.59–1.65 Å
Si ×2 at 0.7833 0.8872 0.4450; neighbours 4 O at 1.59–1.64 Å
Si ×2 at 0.2187 0.6372 0.0549; neighbours 4 O at 1.59–1.64 Å
Si ×2 at 0.2174 0.8628 0.0544; neighbours 4 O at 1.59–1.64 Å
O ×2 at 0.3076 0.9056 0.9511; neighbours 1 Si at 1.61 Å, 1 V at 1.98 Å, 2 Sr at 2.66–2.78 Å
O ×2 at 0.3088 0.5944 0.9514; neighbours 1 Si at 1.61 Å, 1 V at 1.98 Å, 2 Sr at 2.67–2.77 Å
O ×1 at 0.9988 0.0000 0.7502; neighbours 1 V at 1.60 Å, 1 Sr at 3.02 Å
O ×1 at 0.9985 0.5000 0.7517; neighbours 1 V at 1.60 Å, 1 Ba at 2.99 Å
O ×1 at 0.7299 0.5000 0.9319; neighbours 2 Si at 1.65 Å, 1 Ba at 2.83 Å, 1 Sr at 2.85 Å
O ×1 at 0.7271 0.0000 0.9362; neighbours 2 Si at 1.64 Å, 2 Sr at 2.80–2.89 Å
O ×2 at 0.3070 0.9058 0.7026; neighbours 1 Si at 1.61 Å, 1 V at 1.98 Å, 2 Sr at 2.67–2.78 Å
O ×2 at 0.3018 0.4043 0.7022; neighbours 1 Si at 1.61 Å, 1 V at 1.98 Å, 1 Sr at 2.67 Å, 1 Ba at 2.84 Å
O ×2 at 0.6953 0.3403 0.8012; neighbours 1 Si at 1.61 Å, 1 V at 1.98 Å, 1 Ba at 2.73 Å, 1 Sr at 2.75 Å
O ×2 at 0.6933 0.8470 0.7970; neighbours 1 Si at 1.61 Å, 1 V at 1.98 Å, 2 Sr at 2.64–2.79 Å
O ×2 at 0.2756 0.7505 0.5688; neighbours 2 Si at 1.64 Å, 2 Sr at 2.83 Å
O ×2 at 0.0016 0.7518 0.7499; neighbours 1 V at 1.60 Å, 1 Sr at 3.02 Å
O ×2 at 0.6920 0.6599 0.5458; neighbours 1 Si at 1.61 Å, 1 V at 1.99 Å, 1 Ba at 2.73 Å, 1 Sr at 2.74 Å
O ×2 at 0.6930 0.8470 0.5497; neighbours 1 Si at 1.61 Å, 1 V at 1.98 Å, 2 Sr at 2.64–2.80 Å
O ×2 at 0.3014 0.5955 0.4485; neighbours 1 Si at 1.61 Å, 1 V at 1.98 Å, 1 Sr at 2.67 Å, 1 Ba at 2.84 Å
O ×2 at 0.3073 0.0942 0.4509; neighbours 1 Si at 1.61 Å, 1 V at 1.98 Å, 2 Sr at 2.66–2.77 Å
O ×1 at 0.7270 0.5000 0.4323; neighbours 2 Si at 1.65 Å, 1 Ba at 2.83 Å, 1 Sr at 2.85 Å
O ×1 at 0.7247 0.0000 0.4267; neighbours 2 Si at 1.64 Å, 2 Sr at 2.79–2.88 Å
O ×1 at 0.9989 0.0000 0.2493; neighbours 1 V at 1.61 Å, 1 Sr at 3.01 Å
O ×2 at 0.9999 0.8751 0.4994; neighbours 2 Si at 1.59 Å
O ×1 at 0.9962 0.5000 0.2472; neighbours 1 V at 1.61 Å, 1 Sr at 2.99 Å
O ×2 at 0.9975 0.3731 0.4990; neighbours 2 Si at 1.59 Å
O ×2 at 0.3079 0.9057 0.2028; neighbours 1 Si at 1.61 Å, 1 V at 1.98 Å, 2 Sr at 2.66–2.78 Å
O ×2 at 0.3081 0.5942 0.2031; neighbours 1 Si at 1.60 Å, 1 V at 1.98 Å, 2 Sr at 2.67–2.78 Å
O ×2 at 0.6903 0.6545 0.2951; neighbours 1 Si at 1.60 Å, 1 V at 1.98 Å, 2 Sr at 2.64–2.79 Å
O ×2 at 0.6919 0.8431 0.2975; neighbours 1 Si at 1.61 Å, 1 V at 1.98 Å, 2 Sr at 2.68–2.76 Å
O ×2 at 0.2778 0.7501 0.0695; neighbours 2 Si at 1.64 Å, 2 Sr at 2.83 Å
O ×2 at 0.0010 0.7498 0.2506; neighbours 1 V at 1.61 Å, 1 Sr at 3.01 Å
O ×2 at 0.6935 0.6544 0.0505; neighbours 1 Si at 1.60 Å, 1 V at 1.97 Å, 2 Sr at 2.65–2.80 Å
O ×2 at 0.6923 0.8431 0.0485; neighbours 1 Si at 1.61 Å, 1 V at 1.98 Å, 2 Sr at 2.68–2.76 Å
O ×2 at 0.0007 0.8739 0.0007; neighbours 2 Si at 1.59 Å
O ×2 at 0.0022 0.3740 0.0009; neighbours 2 Si at 1.59 Å
Volume 1090.1 Å³ per formula unit, formation energy -26636 kJ/mol

### Th5Sn4
Space group P6_3/mcm (No. 193), 18 atoms in the conventional cell
Cell: a = 9.612 Å, c = 6.519 Å
Th ×4 at 0.3333 0.6667 0.0000; neighbours 8 Th at 3.26–3.87 Å, 6 Sn at 3.41 Å
Th ×6 at 0.2767 0.0000 0.2500; neighbours 7 Sn at 3.12–3.42 Å, 10 Th at 3.87–4.61 Å
Sn ×2 at 0.0000 0.0000 0.0000; neighbours 6 Th at 3.12 Å, 2 Sn at 3.26 Å
Sn ×6 at 0.6164 0.0000 0.2500; neighbours 9 Th at 3.27–3.42 Å
Volume 260.8 Å³ per formula unit, formation energy -670 kJ/mol
Same arrangement of atoms: Zr5Ga4, Zr5Al4, Lu5In4, Nb5Ga4

### CeS2O12
Space group P1 (No. 1), 60 atoms in the conventional cell
Cell: a = 5.233 Å, b = 9.514 Å, c = 18.754 Å, α = 92.34 °, β = 90.09 °, γ = 90.07 °
Ce ×1 at 0.5853 0.7553 0.2914; neighbours 9 O at 2.36–2.68 Å
Ce ×1 at 0.9149 0.7511 0.7907; neighbours 9 O at 2.36–2.68 Å
Ce ×1 at 0.4143 0.2438 0.7084; neighbours 9 O at 2.36–2.68 Å
Ce ×1 at 0.0847 0.2469 0.2089; neighbours 9 O at 2.36–2.68 Å
S ×1 at 0.0119 0.5533 0.3170; neighbours 4 O at 1.47 Å
S ×1 at 0.4893 0.9572 0.8174; neighbours 4 O at 1.47 Å
S ×1 at 0.9881 0.0377 0.6819; neighbours 4 O at 1.47 Å
S ×1 at 0.5114 0.4489 0.1833; neighbours 4 O at 1.47 Å
S ×1 at 0.9883 0.4456 0.6824; neighbours 4 O at 1.47 Å
S ×1 at 0.5097 0.0407 0.1821; neighbours 4 O at 1.47 Å
S ×1 at 0.0107 0.9614 0.3183; neighbours 4 O at 1.47 Å
S ×1 at 0.4886 0.5494 0.8167; neighbours 4 O at 1.47 Å
O ×1 at 0.9438 0.6198 0.2498; neighbours 1 S at 1.48 Å, 1 Ce at 2.39 Å
O ×1 at 0.5589 0.8821 0.7497; neighbours 1 S at 1.48 Å, 1 Ce at 2.39 Å
O ×1 at 0.0592 0.1124 0.7496; neighbours 1 S at 1.48 Å, 1 Ce at 2.39 Å
O ×1 at 0.4436 0.3829 0.2505; neighbours 1 S at 1.48 Å, 1 Ce at 2.39 Å
O ×1 at 0.0572 0.3798 0.7497; neighbours 1 S at 1.48 Å, 1 Ce at 2.39 Å
O ×1 at 0.4391 0.1154 0.2498; neighbours 1 S at 1.48 Å, 1 Ce at 2.38 Å
O ×1 at 0.9386 0.8872 0.2505; neighbours 1 S at 1.48 Å, 1 Ce at 2.38 Å
O ×1 at 0.5573 0.6147 0.7492; neighbours 1 S at 1.48 Å, 1 Ce at 2.39 Å
O ×1 at 0.9932 0.3997 0.3077; neighbours 1 S at 1.47 Å, 1 Ce at 2.36 Å
O ×1 at 0.5058 0.1096 0.8090; neighbours 1 S at 1.47 Å, 1 Ce at 2.37 Å
O ×1 at 0.0043 0.8852 0.6901; neighbours 1 S at 1.47 Å, 1 Ce at 2.37 Å
O ×1 at 0.4937 0.6026 0.1923; neighbours 1 S at 1.47 Å, 1 Ce at 2.36 Å
O ×1 at 0.0065 0.5993 0.6915; neighbours 1 S at 1.47 Å, 1 Ce at 2.36 Å
O ×1 at 0.4934 0.8883 0.1904; neighbours 1 S at 1.47 Å, 1 Ce at 2.37 Å
O ×1 at 0.9952 0.1139 0.3102; neighbours 1 S at 1.47 Å, 1 Ce at 2.37 Å
O ×1 at 0.5064 0.3957 0.8079; neighbours 1 S at 1.47 Å, 1 Ce at 2.36 Å
O ×1 at 0.8159 0.6062 0.3682; neighbours 1 S at 1.48 Å, 1 Ce at 2.39 Å
O ×1 at 0.6851 0.9114 0.8684; neighbours 1 S at 1.48 Å, 1 Ce at 2.39 Å
O ×1 at 0.1831 0.0837 0.6308; neighbours 1 S at 1.48 Å, 1 Ce at 2.39 Å
O ×1 at 0.3146 0.3957 0.1322; neighbours 1 S at 1.48 Å, 1 Ce at 2.39 Å
O ×1 at 0.1841 0.3925 0.6313; neighbours 1 S at 1.48 Å, 1 Ce at 2.39 Å
O ×1 at 0.3146 0.0866 0.1309; neighbours 1 S at 1.48 Å, 1 Ce at 2.40 Å
O ×1 at 0.8161 0.9153 0.3694; neighbours 1 S at 1.48 Å, 1 Ce at 2.39 Å
O ×1 at 0.6849 0.6030 0.8678; neighbours 1 S at 1.48 Å, 1 Ce at 2.39 Å
O ×1 at 0.2691 0.5992 0.3391; neighbours 1 S at 1.47 Å, 1 Ce at 2.42 Å
O ×1 at 0.2323 0.9129 0.8387; neighbours 1 S at 1.47 Å, 1 Ce at 2.41 Å
O ×1 at 0.7309 0.0820 0.6607; neighbours 1 S at 1.47 Å, 1 Ce at 2.41 Å
O ×1 at 0.7682 0.4028 0.1612; neighbours 1 S at 1.47 Å, 1 Ce at 2.42 Å
O ×1 at 0.7311 0.3991 0.6606; neighbours 1 S at 1.47 Å, 1 Ce at 2.42 Å
O ×1 at 0.7669 0.0855 0.1612; neighbours 1 S at 1.47 Å, 1 Ce at 2.41 Å
O ×1 at 0.2680 0.9165 0.3391; neighbours 1 S at 1.47 Å, 1 Ce at 2.41 Å
O ×1 at 0.2318 0.5959 0.8384; neighbours 1 S at 1.47 Å, 1 Ce at 2.42 Å
O ×1 at 0.0173 0.7247 0.1092
O ×1 at 0.4838 0.7554 0.6091
O ×1 at 0.9819 0.2357 0.8917
O ×1 at 0.5159 0.2458 0.3905
O ×1 at 0.4836 0.7637 0.4314; neighbours 1 Ce at 2.68 Å
O ×1 at 0.0174 0.7612 0.9311; neighbours 1 Ce at 2.68 Å
O ×1 at 0.5161 0.2344 0.5683; neighbours 1 Ce at 2.68 Å
O ×1 at 0.9817 0.2379 0.0689; neighbours 1 Ce at 2.68 Å
O ×1 at 0.5178 0.6766 0.0251; neighbours 1 O at 1.21 Å
O ×1 at 0.9695 0.7792 0.5176; neighbours 1 O at 1.21 Å
O ×1 at 0.4661 0.2368 0.9846; neighbours 1 O at 1.21 Å
O ×1 at 0.0030 0.3431 0.4723; neighbours 1 O at 1.21 Å
O ×1 at 0.5045 0.3590 0.9736; neighbours 1 O at 1.21 Å
O ×1 at 0.0301 0.2195 0.4821; neighbours 1 O at 1.21 Å
O ×1 at 0.5236 0.8032 0.0232; neighbours 1 O at 1.21 Å
O ×1 at 0.9977 0.6556 0.5272; neighbours 1 O at 1.21 Å
Volume 233.2 Å³ per formula unit, formation energy -1706 kJ/mol

### NiH24C2N6S2O14
Space group P2_1/c (No. 14), 98 atoms in the conventional cell
Cell: a = 9.859 Å, b = 7.529 Å, c = 11.951 Å, β = 96.91 °
Ni ×2 at 0.0000 0.5000 0.5000; neighbours 6 O at 2.04–2.06 Å
H ×4 at 0.8944 0.8099 0.5388; neighbours 1 O at 0.98 Å
H ×4 at 0.0142 0.8371 0.4639; neighbours 1 O at 0.97 Å
H ×4 at 0.9873 0.4902 0.2720; neighbours 1 O at 0.98 Å
H ×4 at 0.2427 0.6268 0.5100; neighbours 1 O at 0.98 Å
H ×4 at 0.2343 0.5393 0.6268; neighbours 1 O at 0.98 Å
H ×4 at 0.0650 0.6615 0.3208; neighbours 1 O at 0.97 Å
H ×4 at 0.3770 0.7230 0.2227; neighbours 1 N at 1.01 Å
H ×4 at 0.3708 0.6155 0.0938; neighbours 1 N at 1.01 Å
H ×4 at 0.3526 0.3350 0.3789; neighbours 1 N at 1.01 Å
H ×4 at 0.3814 0.5614 0.3842; neighbours 1 N at 1.01 Å
H ×4 at 0.3369 0.3128 0.0858; neighbours 1 N at 1.01 Å
H ×4 at 0.3524 0.1857 0.2097; neighbours 1 N at 1.01 Å
C ×4 at 0.3733 0.4528 0.2304; neighbours 3 N at 1.32 Å
S ×4 at 0.7450 0.0595 0.6287; neighbours 4 O at 1.47 Å
N ×4 at 0.3786 0.6080 0.1790; neighbours 2 H at 1.01 Å, 1 C at 1.32 Å
N ×4 at 0.3884 0.4449 0.3431; neighbours 2 H at 1.01 Å, 1 C at 1.34 Å
N ×4 at 0.3580 0.3044 0.1705; neighbours 2 H at 1.01 Å, 1 C at 1.33 Å
O ×4 at 0.9846 0.7675 0.5252; neighbours 2 H at 0.97 Å, 1 Ni at 2.04 Å
O ×4 at 0.0440 0.5388 0.3376; neighbours 2 H at 0.97 Å, 1 Ni at 2.06 Å
O ×4 at 0.2074 0.5232 0.5462; neighbours 2 H at 0.98 Å, 1 Ni at 2.06 Å
O ×4 at 0.7331 0.8888 0.5680; neighbours 1 S at 1.47 Å
O ×4 at 0.6838 0.0443 0.7348; neighbours 1 S at 1.47 Å
O ×4 at 0.6750 0.2007 0.5584; neighbours 1 S at 1.47 Å
O ×4 at 0.8918 0.1063 0.6549; neighbours 1 S at 1.49 Å
Volume 440.3 Å³ per formula unit, formation energy -4322 kJ/mol

### C4TeN8S4Cl2
Space group Cc (No. 9), 76 atoms in the conventional cell
Cell: a = 22.502 Å, b = 7.846 Å, c = 9.426 Å, β = 113.46 °
Te ×4 at 0.5001 0.6997 0.7511; neighbours 2 S at 2.41 Å, 2 Cl at 2.46 Å
C ×4 at 0.5764 0.8774 0.2599; neighbours 2 N at 1.17–1.32 Å
C ×4 at 0.9233 0.3773 0.2397; neighbours 2 N at 1.17–1.32 Å
C ×4 at 0.7751 0.5119 0.8304; neighbours 2 N at 1.16–1.33 Å
C ×4 at 0.7251 0.0113 0.6687; neighbours 2 N at 1.16–1.33 Å
S ×4 at 0.6348 0.8103 0.5423; neighbours 2 N at 1.54 Å
S ×4 at 0.8651 0.3102 0.9572; neighbours 2 N at 1.54 Å
S ×4 at 0.5404 0.5161 0.6046; neighbours 1 S at 2.09 Å, 1 Te at 2.41 Å
S ×4 at 0.9598 0.0149 0.8967; neighbours 1 S at 2.09 Å, 1 Te at 2.41 Å
N ×4 at 0.5660 0.9607 0.1502; neighbours 1 C at 1.17 Å
N ×4 at 0.9337 0.4608 0.3493; neighbours 1 C at 1.17 Å
N ×4 at 0.5821 0.7798 0.3792; neighbours 1 C at 1.32 Å, 1 S at 1.54 Å
N ×4 at 0.9176 0.2795 0.1205; neighbours 1 C at 1.32 Å, 1 S at 1.54 Å
N ×4 at 0.8187 0.4531 0.9638; neighbours 1 C at 1.33 Å, 1 S at 1.55 Å
N ×4 at 0.6812 0.9530 0.5354; neighbours 1 C at 1.33 Å, 1 S at 1.55 Å
N ×4 at 0.7374 0.5760 0.7200; neighbours 1 C at 1.16 Å
N ×4 at 0.7630 0.0749 0.7791; neighbours 1 C at 1.16 Å
Cl ×4 at 0.6143 0.6601 0.9265; neighbours 1 Te at 2.46 Å
Cl ×4 at 0.8860 0.1609 0.5752; neighbours 1 Te at 2.46 Å
Volume 381.6 Å³ per formula unit, formation energy 917 kJ/mol

### Mn2S3O12
Space group R-3 (No. 148), 102 atoms in the conventional cell
Cell: a = 7.989 Å, c = 22.899 Å
Mn ×6 at 0.0000 0.0000 0.8563; neighbours 6 O at 2.13 Å
Mn ×6 at 0.6667 0.3333 0.9928; neighbours 6 O at 1.86–1.91 Å
S ×18 at 0.6225 0.6513 0.9202; neighbours 4 O at 1.44–1.52 Å
O ×18 at 0.1365 0.2239 0.7040; neighbours 1 S at 1.52 Å, 1 Mn at 1.86 Å
O ×18 at 0.5232 0.6224 0.8653; neighbours 1 S at 1.44 Å, 1 Mn at 2.13 Å
O ×18 at 0.8291 0.7716 0.9161; neighbours 1 S at 1.44 Å, 1 Mn at 2.14 Å
O ×18 at 0.5664 0.4575 0.9442; neighbours 1 S at 1.49 Å, 1 Mn at 1.91 Å
Volume 211.0 Å³ per formula unit, formation energy -2706 kJ/mol
Same arrangement of atoms: Fe2S3O12, Ga2S3O12, Ni2S3O12, In2S3O12

### Li6CoMn5O12
Space group P-1 (No. 2), 48 atoms in the conventional cell
Cell: a = 4.936 Å, b = 4.947 Å, c = 19.620 Å, α = 86.45 °, β = 87.43 °, γ = 63.86 °
Li ×2 at 0.9596 0.8415 0.6203; neighbours 6 O at 2.05–2.23 Å
Li ×2 at 0.9593 0.3393 0.1203; neighbours 6 O at 2.07–2.21 Å
Li ×2 at 0.6260 0.5067 0.6201; neighbours 6 O at 2.06–2.23 Å
Li ×2 at 0.6253 0.0048 0.1201; neighbours 6 O at 2.06–2.21 Å
Li ×2 at 0.7450 0.2869 0.8773; neighbours 5 O at 1.99–2.28 Å
Li ×2 at 0.7452 0.7889 0.3773; neighbours 5 O at 1.99–2.29 Å
Mn ×2 at 0.9996 0.7485 0.7500; neighbours 6 O at 1.91–2.28 Å, 2 Mn at 2.79 Å
Mn ×2 at 0.3307 0.8314 0.5000; neighbours 6 O at 1.91–2.22 Å
Mn ×2 at 0.3303 0.3296 1.0000; neighbours 6 O at 1.91–2.23 Å
Mn ×2 at 0.6640 0.4169 0.7498; neighbours 6 O at 1.92–2.29 Å, 2 Mn at 2.80 Å
Mn ×2 at 0.6658 0.9208 0.2498; neighbours 6 O at 1.91–2.29 Å, 2 Mn at 2.79 Å
Co ×1 at 0.0000 0.0000 0.0000; neighbours 6 O at 1.92–1.97 Å
Co ×1 at 0.0000 0.5000 0.5000; neighbours 6 O at 1.92–1.97 Å
O ×2 at 0.9617 0.4711 0.6916; neighbours 3 Mn at 1.92–2.29 Å, 3 Li at 1.99–2.23 Å
O ×2 at 0.9635 0.9747 0.1916; neighbours 3 Mn at 1.91–2.29 Å, 3 Li at 1.99–2.21 Å
O ×2 at 0.2948 0.5219 0.5574; neighbours 2 Mn at 1.91–2.22 Å, 1 Co at 1.92 Å, 3 Li at 2.01–2.12 Å
O ×2 at 0.2944 0.0202 0.0574; neighbours 2 Mn at 1.91–2.22 Å, 1 Co at 1.92 Å, 3 Li at 2.00–2.12 Å
O ×2 at 0.3705 0.3603 0.8087; neighbours 3 Mn at 1.92–2.28 Å, 3 Li at 2.17–2.22 Å
O ×2 at 0.3722 0.8643 0.3087; neighbours 3 Mn at 1.92–2.28 Å, 3 Li at 2.16–2.23 Å
O ×2 at 0.0374 0.3104 0.9426; neighbours 2 Mn at 1.91–2.23 Å, 1 Co at 1.92 Å, 3 Li at 2.02–2.12 Å
O ×2 at 0.0378 0.8123 0.4426; neighbours 2 Mn at 1.91–2.22 Å, 1 Co at 1.93 Å, 3 Li at 2.02–2.12 Å
O ×2 at 0.2965 0.8034 0.6915; neighbours 3 Mn at 1.91–2.26 Å, 3 Li at 2.16–2.29 Å
O ×2 at 0.2982 0.3073 0.1914; neighbours 3 Mn at 1.92–2.26 Å, 3 Li at 2.17–2.28 Å
O ×2 at 0.6692 0.8168 0.5500; neighbours 2 Mn at 1.94 Å, 1 Co at 1.97 Å, 2 Li at 2.07 Å
O ×2 at 0.6688 0.3151 0.0500; neighbours 2 Mn at 1.95 Å, 1 Co at 1.97 Å, 2 Li at 2.07 Å
Volume 214.6 Å³ per formula unit, formation energy -4802 kJ/mol

### Fe4OF7
Space group P2_1 (No. 4), 24 atoms in the conventional cell
Cell: a = 5.665 Å, b = 4.663 Å, c = 10.737 Å, β = 98.77 °
Fe ×2 at 0.3628 0.0152 0.8750; neighbours 1 O at 1.93 Å, 5 F at 2.09–2.16 Å
Fe ×2 at 0.8735 0.9854 0.3661; neighbours 5 F at 2.00–2.18 Å, 1 O at 2.05 Å
Fe ×2 at 0.1071 0.9795 0.1297; neighbours 1 O at 1.80 Å, 5 F at 1.96–2.12 Å
Fe ×2 at 0.6219 0.0041 0.6245; neighbours 6 F at 1.97–2.10 Å
O ×2 at 0.1340 0.3046 0.8081; neighbours 3 Fe at 1.80–2.05 Å
F ×2 at 0.9039 0.2920 0.0386; neighbours 3 Fe at 2.00–2.16 Å
F ×2 at 0.6547 0.3059 0.3004; neighbours 3 Fe at 2.00–2.11 Å
F ×2 at 0.3976 0.3018 0.5488; neighbours 3 Fe at 1.97–2.09 Å
F ×2 at 0.8965 0.1983 0.5462; neighbours 3 Fe at 2.00–2.16 Å
F ×2 at 0.6420 0.2111 0.7996; neighbours 3 Fe at 1.96–2.10 Å
F ×2 at 0.1592 0.2068 0.2895; neighbours 3 Fe at 1.99–2.18 Å
F ×2 at 0.3904 0.1953 0.0616; neighbours 3 Fe at 2.09–2.16 Å
Volume 140.2 Å³ per formula unit, formation energy -2707 kJ/mol